## Crystal structures (computed, ±0.03 eV/atom)

### HfF4
Space group C2/c (No. 15), 60 atoms in the conventional cell
Cell: a = 11.708 Å, b = 9.879 Å, c = 7.651 Å, β = 126.17 °
Hf ×4 at 0.0000 0.2144 0.2500
Hf ×8 at 0.2056 0.5713 0.3336
F ×8 at 0.2122 0.4706 0.1064
F ×8 at 0.8908 0.2923 0.9254
F ×4 at 0.0000 0.3932 0.7500
F ×8 at 0.1184 0.6203 0.7827
F ×8 at 0.1234 0.8464 0.6505
F ×4 at 0.7500 0.2500 0.5000
F ×8 at 0.3829 0.4464 0.5446
Volume 59.5 Å³ per formula unit, formation energy -4.024 eV/atom

### HoHfF7
Space group P2_1 (No. 4), 18 atoms in the conventional cell
Cell: a = 5.997 Å, b = 5.735 Å, c = 8.164 Å, β = 102.88 °
Ho ×2 at 0.3456 0.8009 0.3120
Hf ×2 at 0.1858 0.7936 0.7744
F ×2 at 0.5385 0.5951 0.5181
F ×2 at 0.0617 0.0572 0.2349
F ×2 at 0.0630 0.5331 0.2447
F ×2 at 0.5657 0.5300 0.2079
F ×2 at 0.2329 0.7997 0.0236
F ×2 at 0.1375 0.7915 0.5249
F ×2 at 0.5996 0.0225 0.2085
Volume 136.9 Å³ per formula unit, formation energy -4.189 eV/atom

### K2HfF6
Space group P4/mnc (No. 128), 18 atoms in the conventional cell
Cell: a = 6.192 Å, c = 8.812 Å
K ×4 at 0.0000 0.5000 0.2500
Hf ×2 at 0.0000 0.0000 0.0000
F ×8 at 0.3709 0.2055 0.5000
F ×4 at 0.0000 0.0000 0.2262
Volume 168.9 Å³ per formula unit, formation energy -3.607 eV/atom


## Crystal structure (±0.7 kcal/mol per atom)

K2HfF6
Space group C2/c (No. 15), 36 atoms in the conventional cell
Cell: a = 6.522 Å, b = 11.293 Å, c = 6.852 Å, β = 90.81 °
K ×8 at 0.5223 0.8433 0.0025; neighbours 10 F at 2.66–3.13 Å
Hf ×4 at 0.5000 0.5474 0.2500; neighbours 8 F at 2.04–2.18 Å
F ×8 at 0.4629 0.4011 0.0458; neighbours 2 Hf at 2.13–2.18 Å, 2 K at 2.78–2.96 Å
F ×8 at 0.6904 0.3070 0.7784; neighbours 1 Hf at 2.07 Å, 4 K at 2.67–2.76 Å
F ×8 at 0.2904 0.9853 0.2156; neighbours 1 Hf at 2.04 Å, 4 K at 2.66–3.13 Å
Volume 126.2 Å³ per formula unit, formation energy -765 kcal/mol